Relaxed crystal structures (calculated, ±0.7 kcal/mol per atom)

Rb2NaAl3F12
Space group P2_1/m (No. 11), 36 atoms in the conventional cell
Cell: a = 7.031 Å, b = 6.950 Å, c = 9.780 Å, β = 90.90 °
Rb ×2 at 0.0022 0.7500 0.3859; neighbours 13 F at 2.85–3.64 Å
Rb ×2 at 0.4773 0.2500 0.8600; neighbours 13 F at 2.71–3.48 Å
Na ×2 at 0.2143 0.7500 0.7438; neighbours 7 F at 2.22–2.75 Å
Al ×2 at 0.0000 0.5000 0.0000; neighbours 6 F at 1.75–1.84 Å
Al ×2 at 0.5000 0.0000 0.5000; neighbours 6 F at 1.75–1.83 Å
Al ×2 at 0.7046 0.7500 0.7743; neighbours 6 F at 1.73–1.83 Å
F ×2 at 0.0781 0.7500 0.0060; neighbours 2 Al at 1.82 Å, 1 Na at 2.75 Å, 1 Rb at 3.37 Å
F ×2 at 0.4903 0.7500 0.8635; neighbours 1 Al at 1.75 Å, 1 Na at 2.25 Å, 3 Rb at 2.71–3.48 Å
F ×2 at 0.4851 0.2500 0.5562; neighbours 2 Al at 1.83 Å, 3 Rb at 2.97–3.64 Å
F ×2 at 0.0895 0.2500 0.3209; neighbours 1 Al at 1.73 Å, 1 Na at 2.22 Å, 3 Rb at 2.95–3.59 Å
F ×4 at 0.8617 0.9660 0.1450; neighbours 1 Al at 1.75 Å, 1 Na at 2.32 Å, 2 Rb at 2.82–2.95 Å
F ×4 at 0.7952 0.9362 0.8904; neighbours 2 Al at 1.83 Å, 2 Rb at 3.13–3.38 Å
F ×4 at 0.7265 0.0410 0.4346; neighbours 1 Al at 1.75 Å, 1 Na at 2.31 Å, 2 Rb at 2.85–2.95 Å
F ×4 at 0.3944 0.4413 0.3339; neighbours 2 Al at 1.82 Å, 2 Rb at 3.01–3.54 Å
Volume 238.9 Å³ per formula unit, formation energy -1536 kcal/mol

---

Na2Sr7Al6F34
Space group C2/m (No. 12), 98 atoms in the conventional cell
Cell: a = 15.957 Å, b = 10.767 Å, c = 7.208 Å, β = 101.23 °
Na ×2 at 0.5000 0.0000 0.5000; neighbours 6 F at 2.15–2.37 Å
Na ×2 at 0.5000 0.0000 0.0000; neighbours 6 F at 2.18–2.24 Å
Sr ×8 at 0.6456 0.1987 0.8023; neighbours 10 F at 2.40–3.23 Å
Sr ×4 at 0.2613 0.0000 0.6246; neighbours 12 F at 2.54–3.13 Å
Sr ×2 at 0.5000 0.5000 0.5000; neighbours 10 F at 2.53–2.79 Å
Al ×8 at 0.6101 0.7428 0.2994; neighbours 6 F at 1.77–1.83 Å
Al ×4 at 0.8312 0.0000 0.9558; neighbours 6 F at 1.78–1.81 Å
F ×8 at 0.4998 0.2797 0.2968; neighbours 1 Al at 1.77 Å, 2 Sr at 2.45–2.79 Å
F ×8 at 0.3940 0.3828 0.8713; neighbours 2 Al at 1.79–1.82 Å, 1 Sr at 3.23 Å
F ×8 at 0.2317 0.1169 0.9572; neighbours 1 Al at 1.80 Å, 3 Sr at 2.51–2.83 Å
F ×8 at 0.7222 0.7593 0.3121; neighbours 1 Al at 1.78 Å, 2 Sr at 2.50–2.64 Å
F ×4 at 0.2460 0.0000 0.2641; neighbours 1 Al at 1.81 Å, 3 Sr at 2.56–2.85 Å
F ×8 at 0.6161 0.8700 0.4648; neighbours 1 Al at 1.81 Å, 1 Na at 2.37 Å, 2 Sr at 2.50–2.59 Å
F ×8 at 0.4053 0.8513 0.8908; neighbours 1 Al at 1.78 Å, 1 Na at 2.24 Å, 2 Sr at 2.56–3.13 Å
F ×8 at 0.3691 0.3678 0.5047; neighbours 1 Al at 1.83 Å, 3 Sr at 2.53–2.84 Å
F ×4 at 0.8980 0.0000 0.1844; neighbours 1 Al at 1.78 Å, 2 Sr at 2.53–3.12 Å
F ×4 at 0.5766 0.0000 0.7807; neighbours 2 Na at 2.15–2.18 Å, 2 Sr at 2.40 Å
Volume 607.4 Å³ per formula unit, formation energy -4552 kcal/mol

---

Na2ZnAlF7
Space group Imma (No. 74), 44 atoms in the conventional cell
Cell: a = 7.039 Å, b = 10.061 Å, c = 7.329 Å
Na ×4 at 0.0000 0.0000 0.0000; neighbours 8 F at 2.20–2.68 Å
Na ×4 at 0.7500 0.2500 0.2500; neighbours 8 F at 2.44–2.73 Å
Al ×4 at 0.5000 0.5000 0.0000; neighbours 6 F at 1.79–1.83 Å
Zn ×4 at 0.7500 0.2500 0.7500; neighbours 6 F at 1.98–2.00 Å
F ×16 at 0.3147 0.1119 0.9356; neighbours 1 Al at 1.79 Å, 1 Zn at 2.00 Å, 2 Na at 2.53–2.73 Å
F ×8 at 0.5000 0.5830 0.7781; neighbours 1 Al at 1.83 Å, 3 Na at 2.20–2.44 Å
F ×4 at 0.0000 0.7500 0.1265; neighbours 2 Zn at 1.98 Å, 2 Na at 2.68 Å
Volume 129.8 Å³ per formula unit, formation energy -834 kcal/mol

---

NiAlF5
Space group Immm (No. 71), 14 atoms in the conventional cell
Cell: a = 3.481 Å, b = 6.103 Å, c = 7.363 Å
Al ×2 at 0.0000 0.0000 0.0000; neighbours 6 F at 1.74–1.82 Å
Ni ×2 at 0.5000 0.5000 0.0000; neighbours 6 F at 1.91–2.13 Å
F ×4 at 0.0000 0.2987 0.0000; neighbours 1 Al at 1.82 Å, 2 Ni at 2.13 Å
F ×4 at 0.0000 0.0000 0.7591; neighbours 1 Al at 1.77 Å, 1 Ni at 1.91 Å
F ×2 at 0.5000 0.0000 0.0000; neighbours 2 Al at 1.74 Å
Volume 78.2 Å³ per formula unit, formation energy -510 kcal/mol

---

Ni3AlF15
Space group P1 (No. 1), 38 atoms in the conventional cell
Cell: a = 6.046 Å, b = 8.494 Å, c = 9.882 Å, α = 90.08 °, β = 93.37 °, γ = 104.16 °
Al ×1 at 0.5955 0.7536 0.2258; neighbours 4 F at 1.63–1.76 Å
Al ×1 at 0.4038 0.2471 0.7701; neighbours 4 F at 1.63–1.75 Å
Ni ×1 at 0.9971 0.5014 0.5001; neighbours 6 F at 1.75–1.85 Å
Ni ×1 at 0.0014 0.1680 0.4997; neighbours 6 F at 1.70–1.97 Å
Ni ×1 at 0.9943 0.8288 0.5002; neighbours 6 F at 1.72–1.87 Å
Ni ×1 at 0.0031 0.4985 0.0007; neighbours 6 F at 1.75–1.85 Å
Ni ×1 at 0.0004 0.1702 0.9981; neighbours 6 F at 1.72–1.87 Å
Ni ×1 at 0.0034 0.8329 0.0002; neighbours 6 F at 1.70–1.97 Å
F ×1 at 0.4578 0.5684 0.2586; neighbours 1 Al at 1.63 Å
F ×1 at 0.4414 0.2452 0.2715
F ×1 at 0.4544 0.8932 0.2474; neighbours 1 Al at 1.64 Å
F ×1 at 0.5437 0.4332 0.7419; neighbours 1 Al at 1.63 Å
F ×1 at 0.5424 0.1075 0.7426; neighbours 1 Al at 1.64 Å
F ×1 at 0.5639 0.7535 0.7491
F ×1 at 0.8119 0.6353 0.5440; neighbours 2 Ni at 1.81–1.85 Å
F ×1 at 0.8136 0.3140 0.5426; neighbours 2 Ni at 1.77–1.94 Å
F ×1 at 0.8135 0.9527 0.5461; neighbours 2 Ni at 1.77–1.97 Å
F ×1 at 0.1836 0.3812 0.4557; neighbours 2 Ni at 1.77–1.94 Å
F ×1 at 0.1802 0.0141 0.4549; neighbours 2 Ni at 1.77–1.95 Å
F ×1 at 0.1794 0.7000 0.4569; neighbours 2 Ni at 1.81–1.84 Å
F ×1 at 0.2792 0.5422 0.9434; neighbours 1 Ni at 1.75 Å
F ×1 at 0.2895 0.2209 0.9286; neighbours 1 Al at 1.74 Å, 1 Ni at 1.87 Å
F ×1 at 0.2667 0.8828 0.9364; neighbours 1 Ni at 1.70 Å
F ×1 at 0.7264 0.4522 0.0576; neighbours 1 Ni at 1.75 Å
F ×1 at 0.7337 0.1212 0.0606; neighbours 1 Ni at 1.72 Å
F ×1 at 0.7171 0.7814 0.0702; neighbours 1 Al at 1.73 Å, 1 Ni at 1.85 Å
F ×1 at 0.8761 0.4837 0.3342; neighbours 1 Ni at 1.75 Å
F ×1 at 0.8740 0.1422 0.3404; neighbours 1 Ni at 1.70 Å
F ×1 at 0.8536 0.8057 0.3257; neighbours 1 Al at 1.76 Å, 1 Ni at 1.87 Å
F ×1 at 0.1185 0.5210 0.6660; neighbours 1 Ni at 1.75 Å
F ×1 at 0.1465 0.1942 0.6716; neighbours 1 Al at 1.75 Å, 1 Ni at 1.85 Å
F ×1 at 0.1205 0.8523 0.6615; neighbours 1 Ni at 1.72 Å
F ×1 at 0.9257 0.6406 0.8883; neighbours 2 Ni at 1.77–1.92 Å
F ×1 at 0.9191 0.3186 0.8869; neighbours 2 Ni at 1.81–1.85 Å
F ×1 at 0.9165 0.0010 0.8858; neighbours 2 Ni at 1.77–1.97 Å
F ×1 at 0.0807 0.3444 0.1118; neighbours 2 Ni at 1.81–1.84 Å
F ×1 at 0.0850 0.0306 0.1104; neighbours 2 Ni at 1.77–1.94 Å
F ×1 at 0.0866 0.6662 0.1143; neighbours 2 Ni at 1.77–1.95 Å
Volume 245.5 Å³ per formula unit, formation energy -749 kcal/mol

---

Al3O4F2
Space group Pnma (No. 62), 36 atoms in the conventional cell
Cell: a = 8.952 Å, b = 8.540 Å, c = 4.880 Å
Al ×8 at 0.8675 0.5744 0.4347; neighbours 2 F at 1.81–1.83 Å, 4 O at 1.83–2.08 Å
Al ×4 at 0.5727 0.7500 0.6288; neighbours 4 O at 1.72–1.88 Å
O ×4 at 0.7604 0.7500 0.5369; neighbours 3 Al at 1.74–1.85 Å
O ×4 at 0.9711 0.7500 0.2071; neighbours 3 Al at 1.88–2.08 Å
O ×8 at 0.9848 0.0870 0.3083; neighbours 3 Al at 1.72–1.84 Å
F ×8 at 0.7536 0.5567 0.1245; neighbours 2 Al at 1.81–1.83 Å
Volume 93.3 Å³ per formula unit, formation energy -673 kcal/mol

---

Al23O17F35
Space group Pm (No. 6), 75 atoms in the conventional cell
Cell: a = 4.537 Å, b = 2.873 Å, c = 57.997 Å, β = 91.14 °
Al: neighbours 1 to 5 F at 1.65–2.14 Å, 1 to 4 O at 1.65–1.95 Å
O: neighbours 2 to 3 Al at 1.65–1.95 Å
F: neighbours 1 to 3 Al at 1.65–2.14 Å
Volume 755.8 Å³ per formula unit, formation energy -5960 kcal/mol

---

Al2P2O11F
Space group P2_12_12_1 (No. 19), 64 atoms in the conventional cell
Cell: a = 9.503 Å, b = 9.549 Å, c = 10.256 Å
Al ×4 at 0.4763 0.6643 0.1189; neighbours 4 O at 1.73 Å
Al ×4 at 0.8217 0.3271 0.0939; neighbours 1 F at 1.66 Å, 3 O at 1.73–1.77 Å
P ×4 at 0.8034 0.3276 0.3808; neighbours 4 O at 1.50–1.58 Å
P ×4 at 0.0139 0.6591 0.6248; neighbours 4 O at 1.52 Å
O ×4 at 0.6795 0.2441 0.4306; neighbours 1 P at 1.51 Å, 1 Al at 1.74 Å
O ×4 at 0.8915 0.5921 0.3111; neighbours 1 O at 1.18 Å
O ×4 at 0.8482 0.6938 0.2593; neighbours 1 O at 1.18 Å
O ×4 at 0.2439 0.0207 0.6476; neighbours 1 P at 1.58 Å
O ×4 at 0.9614 0.2507 0.7560; neighbours 1 P at 1.52 Å, 1 Al at 1.73 Å
O ×4 at 0.1390 0.1661 0.9192; neighbours 1 P at 1.52 Å, 1 Al at 1.74 Å
O ×4 at 0.8704 0.0084 0.5706
O ×4 at 0.1403 0.7676 0.2464; neighbours 1 P at 1.52 Å, 1 Al at 1.77 Å
O ×4 at 0.1091 0.7066 0.5145; neighbours 1 P at 1.52 Å, 1 Al at 1.73 Å
O ×4 at 0.9176 0.3349 0.4821; neighbours 1 P at 1.50 Å, 1 Al at 1.73 Å
O ×4 at 0.4469 0.4908 0.1599; neighbours 1 P at 1.52 Å, 1 Al at 1.73 Å
F ×4 at 0.9012 0.4805 0.0794; neighbours 1 Al at 1.66 Å
Volume 232.7 Å³ per formula unit, formation energy -776 kcal/mol